Relaxed crystal structures (calculated, ±3 kJ/mol per atom)

IrS2Cl3O7
Space group P-1 (No. 2), 26 atoms in the conventional cell
Cell: a = 7.153 Å, b = 8.016 Å, c = 8.577 Å, α = 92.31 °, β = 105.42 °, γ = 95.94 °
Ir ×2 at 0.6467 0.7768 0.8151; neighbours 3 O at 1.76–2.15 Å, 3 Cl at 2.30–2.33 Å
S ×2 at 0.2349 0.8204 0.6322; neighbours 3 O at 1.41–1.47 Å, 1 Cl at 2.31 Å
S ×2 at 0.8303 0.6930 0.1956; neighbours 3 O at 1.47–1.61 Å
Cl ×2 at 0.5058 0.7868 0.5413; neighbours 1 Ir at 2.30 Å, 1 S at 2.31 Å
Cl ×2 at 0.5540 0.4878 0.7919; neighbours 1 Ir at 2.33 Å
Cl ×2 at 0.3019 0.9332 0.1580; neighbours 1 Ir at 2.31 Å
O ×2 at 0.7156 0.7838 0.0648; neighbours 1 S at 1.47 Å, 1 Ir at 2.06 Å
O ×2 at 0.8861 0.7565 0.8060; neighbours 1 Ir at 1.76 Å
O ×2 at 0.3450 0.7979 0.7994; neighbours 1 S at 1.47 Å, 1 Ir at 2.15 Å
O ×2 at 0.1020 0.6822 0.5488; neighbours 1 S at 1.41 Å
O ×2 at 0.7999 0.0127 0.4028; neighbours 1 S at 1.41 Å
O ×2 at 0.8563 0.5079 0.1366; neighbours 1 O at 1.55 Å, 1 S at 1.59 Å
O ×2 at 0.9721 0.3503 0.8446; neighbours 1 O at 1.55 Å, 1 S at 1.61 Å
Volume 235.2 Å³ per formula unit, formation energy -746 kJ/mol

---

Pr6IrCl11
Space group C2/m (No. 12), 36 atoms in the conventional cell
Cell: a = 10.294 Å, b = 12.590 Å, c = 7.253 Å, β = 94.83 °
Pr ×8 at 0.6389 0.6559 0.7692; neighbours 7 Cl at 2.83–3.13 Å
Pr ×4 at 0.8063 0.0000 0.7601; neighbours 6 Cl at 2.82–3.01 Å
Ir ×2 at 0.5000 0.5000 0.0000
Cl ×2 at 0.5000 0.5000 0.5000; neighbours 6 Pr at 2.86–3.04 Å
Cl ×8 at 0.6233 0.7193 0.3628; neighbours 4 Pr at 2.90–3.13 Å
Cl ×8 at 0.6505 0.8572 0.9439; neighbours 3 Pr at 2.82–2.88 Å
Cl ×4 at 0.6895 0.0000 0.3693; neighbours 3 Pr at 2.88–2.98 Å
Volume 468.3 Å³ per formula unit, formation energy -3995 kJ/mol

---

IrTe7Cl7
Space group P-1 (No. 2), 30 atoms in the conventional cell
Cell: a = 9.119 Å, b = 9.940 Å, c = 11.185 Å, α = 69.33 °, β = 67.03 °, γ = 66.39 °
Te ×2 at 0.7856 0.0590 0.3047; neighbours 1 Ir at 2.67 Å, 2 Te at 2.80 Å
Te ×2 at 0.6428 0.3056 0.1225; neighbours 3 Te at 2.77–3.07 Å
Te ×2 at 0.0721 0.1541 0.2035; neighbours 3 Te at 2.79–2.93 Å
Te ×2 at 0.0450 0.6533 0.0134; neighbours 1 Ir at 2.63 Å, 2 Te at 2.77–2.79 Å
Te ×2 at 0.8013 0.0578 0.9667; neighbours 2 Ir at 2.68 Å, 2 Te at 2.93–3.07 Å
Te ×2 at 0.6516 0.7628 0.2779; neighbours 4 Cl at 2.44–2.75 Å
Te ×2 at 0.0604 0.6498 0.3464; neighbours 3 Cl at 2.35–2.56 Å, 1 Ir at 2.62 Å
Ir ×2 at 0.9249 0.8502 0.1615; neighbours 5 Te at 2.62–2.69 Å
Cl ×2 at 0.6630 0.7407 0.0358; neighbours 1 Te at 2.75 Å
Cl ×2 at 0.8058 0.4846 0.3145; neighbours 1 Te at 2.51 Å
Cl ×2 at 0.6482 0.7391 0.5040; neighbours 1 Te at 2.44 Å
Cl ×2 at 0.4558 0.0386 0.2731; neighbours 1 Te at 2.60 Å
Cl ×2 at 0.2164 0.4476 0.2101; neighbours 1 Te at 2.56 Å
Cl ×2 at 0.3306 0.6668 0.2847; neighbours 1 Te at 2.35 Å
Cl ×2 at 0.9900 0.8420 0.4768; neighbours 1 Te at 2.54 Å
Volume 415.8 Å³ per formula unit, formation energy -721 kJ/mol